Relaxed crystal structures (calculated, ±0.04 eV/atom)

Rb3IO5
Space group Cmcm (No. 63), 36 atoms in the conventional cell
Cell: a = 9.252 Å, b = 8.430 Å, c = 8.742 Å
Rb ×4 at 0.5000 0.3039 0.2500
Rb ×8 at 0.7318 0.0000 0.5000
I ×4 at 0.0000 0.2629 0.2500
O ×4 at 0.0000 0.4790 0.2500
O ×8 at 0.0000 0.1619 0.0661
O ×8 at 0.7995 0.2591 0.2500
Volume 170.5 Å³ per formula unit, formation energy -1.301 eV/atom

---

RbI3O9
Space group P-1 (No. 2), 26 atoms in the conventional cell
Cell: a = 8.063 Å, b = 8.098 Å, c = 8.150 Å, α = 77.50 °, β = 64.86 °, γ = 61.26 °
Rb ×2 at 0.7697 0.6988 0.2022
I ×2 at 0.2397 0.7043 0.2781
I ×2 at 0.7849 0.2177 0.2474
I ×2 at 0.7506 0.7928 0.6684
O ×2 at 0.2867 0.6313 0.4868
O ×2 at 0.8509 0.4609 0.7239
O ×2 at 0.0157 0.1039 0.6362
O ×2 at 0.0042 0.2603 0.1628
O ×2 at 0.1100 0.9396 0.9738
O ×2 at 0.6272 0.4215 0.1533
O ×2 at 0.6417 0.0436 0.7142
O ×2 at 0.5795 0.8047 0.9126
O ×2 at 0.5893 0.8035 0.5668
Volume 211.2 Å³ per formula unit, formation energy -0.394 eV/atom

---

Rb4I2O
Space group I4/mmm (No. 139), 14 atoms in the conventional cell
Cell: a = 5.475 Å, c = 17.989 Å
Rb ×4 at 0.5000 0.0000 0.5000
Rb ×4 at 0.5000 0.5000 0.6495
I ×4 at 0.5000 0.5000 0.8547
O ×2 at 0.5000 0.5000 0.5000
Volume 269.6 Å³ per formula unit, formation energy -1.504 eV/atom
Same arrangement of atoms: Cs2YbH4, K2MgH4, Cs2CrCl4, K4Br2O

---

RbSnIO6
Space group P6_322 (No. 182), 18 atoms in the conventional cell
Cell: a = 5.271 Å, c = 12.438 Å
Rb ×2 at 0.0000 0.0000 0.5000
Sn ×2 at 0.3333 0.6667 0.7500
I ×2 at 0.6667 0.3333 0.7500
O ×12 at 0.3942 0.3687 0.8372
Volume 149.6 Å³ per formula unit, formation energy -1.219 eV/atom
Same arrangement of atoms: RbPbIO6

---

Rb2U3I4O20
Space group P-1 (No. 2), 29 atoms in the conventional cell
Cell: a = 7.057 Å, b = 7.912 Å, c = 9.023 Å, α = 91.48 °, β = 105.09 °, γ = 92.12 °
Rb ×2 at 0.2427 0.5899 0.8493
U ×2 at 0.5508 0.9223 0.1954
U ×1 at 0.0000 0.0000 0.0000
I ×2 at 0.1252 0.8061 0.3814
I ×2 at 0.7039 0.6519 0.5632
O ×2 at 0.5286 0.7053 0.1232
O ×2 at 0.5768 0.1356 0.2762
O ×2 at 0.0475 0.2821 0.4390
O ×2 at 0.6491 0.4776 0.4251
O ×2 at 0.2307 0.9197 0.2421
O ×2 at 0.4279 0.1837 0.5534
O ×2 at 0.6912 0.0166 0.0145
O ×2 at 0.1055 0.1027 0.7119
O ×2 at 0.0519 0.2173 0.0678
O ×2 at 0.9003 0.3962 0.7139
Volume 485.8 Å³ per formula unit, formation energy -1.814 eV/atom

---

SI2O6
Space group C2/c (No. 15), 36 atoms in the conventional cell
Cell: a = 15.162 Å, b = 4.654 Å, c = 9.736 Å, β = 124.98 °
S ×4 at 0.0000 0.8225 0.2500
I ×8 at 0.8364 0.2861 0.2479
O ×8 at 0.9785 0.6482 0.3531
O ×8 at 0.9055 0.0087 0.1328
O ×8 at 0.2199 0.4988 0.6426
Volume 140.7 Å³ per formula unit, formation energy -0.736 eV/atom

* * *

Relaxed crystal structures (±3 kJ/mol per atom)

### S2I2O11
Space group P2_1/c (No. 14), 60 atoms in the conventional cell
Cell: a = 9.076 Å, b = 10.279 Å, c = 8.787 Å, β = 95.01 °
S ×4; neighbours 4 O at 1.42–1.63 Å
S ×4; neighbours 4 O at 1.42–1.61 Å
I ×4; neighbours 4 O at 1.75–2.22 Å, 1 I at 3.03 Å
I ×4; neighbours 4 O at 1.74–2.22 Å, 1 I at 3.03 Å
O ×4; neighbours 1 I at 1.74 Å
O ×4; neighbours 2 I at 1.91–1.99 Å
O ×4; neighbours 1 I at 1.75 Å
O ×4; neighbours 2 I at 1.91–2.00 Å
O ×4; neighbours 1 S at 1.42 Å
O ×4; neighbours 1 S at 1.48 Å, 1 I at 2.22 Å
O ×4; neighbours 1 S at 1.44 Å
O ×4; neighbours 1 S at 1.48 Å, 1 I at 2.22 Å
O ×4; neighbours 2 S at 1.61–1.63 Å
O ×4; neighbours 1 S at 1.43 Å
O ×4; neighbours 1 S at 1.42 Å
Volume 204.1 Å³ per formula unit, formation energy -1177 kJ/mol

### S2I2O11
Space group Pna2_1 (No. 33), 60 atoms in the conventional cell
Cell: a = 18.086 Å, b = 4.525 Å, c = 10.459 Å
S ×4; neighbours 4 O at 1.42–1.63 Å
S ×4; neighbours 4 O at 1.42–1.62 Å
I ×4; neighbours 4 O at 1.75–2.22 Å, 1 I at 3.05 Å
I ×4; neighbours 4 O at 1.75–2.22 Å, 1 I at 3.05 Å
O ×4; neighbours 1 I at 1.75 Å
O ×4; neighbours 1 I at 1.75 Å
O ×4; neighbours 2 I at 1.91–1.99 Å
O ×4; neighbours 2 I at 1.92–1.99 Å
O ×4; neighbours 1 S at 1.48 Å, 1 I at 2.22 Å
O ×4; neighbours 1 S at 1.43 Å
O ×4; neighbours 1 S at 1.42 Å
O ×4; neighbours 2 S at 1.62 Å
O ×4; neighbours 1 S at 1.42 Å
O ×4; neighbours 1 S at 1.43 Å
O ×4; neighbours 1 S at 1.48 Å, 1 I at 2.22 Å
Volume 214.0 Å³ per formula unit, formation energy -1169 kJ/mol

### Sb5IO7
Space group Pc (No. 7), 52 atoms in the conventional cell
Cell: a = 7.526 Å, b = 14.895 Å, c = 11.400 Å, β = 114.32 °
Sb ×2; neighbours 2 O at 1.91–1.94 Å, 1 I at 2.84 Å
Sb ×2; neighbours 3 O at 1.94–1.98 Å
Sb ×2; neighbours 4 O at 1.98–2.26 Å
Sb ×2; neighbours 3 O at 1.94–1.98 Å
Sb ×2; neighbours 3 O at 1.98–2.00 Å
Sb ×2; neighbours 5 O at 1.87–2.13 Å
Sb ×2; neighbours 4 O at 1.92–2.30 Å
Sb ×2; neighbours 1 O at 1.97 Å, 1 I at 2.77 Å
Sb ×2; neighbours 3 O at 2.07–2.22 Å
Sb ×2; neighbours 4 O at 1.96–2.40 Å
I ×2; neighbours 1 Sb at 2.77 Å
I ×2; neighbours 1 Sb at 2.84 Å
O ×2; neighbours 2 Sb at 1.92–1.98 Å
O ×2; neighbours 2 Sb at 1.96 Å
O ×2; neighbours 2 Sb at 1.99–2.04 Å
O ×2; neighbours 3 Sb at 1.98–2.40 Å
O ×2; neighbours 3 Sb at 2.00–2.26 Å
O ×2; neighbours 2 Sb at 1.87–2.09 Å
O ×2; neighbours 2 Sb at 1.91–1.94 Å
O ×2; neighbours 2 Sb at 1.92–1.95 Å
O ×2; neighbours 2 Sb at 1.89–1.98 Å
O ×2; neighbours 2 Sb at 1.95–1.98 Å
O ×2; neighbours 2 Sb at 1.94 Å
O ×2; neighbours 2 Sb at 2.00 Å
O ×2; neighbours 3 Sb at 1.98–2.13 Å
O ×2; neighbours 3 Sb at 1.91–2.30 Å
Volume 291.2 Å³ per formula unit, formation energy -1481 kJ/mol

### Sb4I2O5
Space group P2_1/c (No. 14), 22 atoms in the conventional cell
Cell: a = 7.088 Å, b = 5.161 Å, c = 13.396 Å, β = 97.87 °
Sb ×4; neighbours 3 O at 1.98–2.09 Å, 1 I at 3.14 Å
Sb ×4; neighbours 4 O at 1.92–2.34 Å
I ×4; neighbours 1 Sb at 3.14 Å
O ×4; neighbours 3 Sb at 2.02–2.18 Å
O ×4; neighbours 3 Sb at 1.98–2.34 Å
O ×2; neighbours 2 Sb at 1.92 Å
Volume 242.7 Å³ per formula unit, formation energy -1287 kJ/mol